# Crystal structures (computed, ±0.05 eV per atom)

### LiFeF4
Space group P-1 (No. 2), 36 atoms in the conventional cell
Cell: a = 6.272 Å, b = 7.842 Å, c = 9.496 Å, α = 106.79 °, β = 102.65 °, γ = 91.66 °
Li ×2 at 0.8816 0.0728 0.2794; neighbours 5 F at 1.87–2.11 Å
Li ×2 at 0.1352 0.5959 0.3582; neighbours 4 F at 1.84–1.99 Å
Li ×2 at 0.4302 0.7052 0.8618; neighbours 5 F at 1.83–2.33 Å
Fe ×2 at 0.0101 0.6952 0.9880; neighbours 6 F at 1.81–2.04 Å
Fe ×2 at 0.2960 0.3005 0.5523; neighbours 6 F at 1.84–2.06 Å
Fe ×2 at 0.4145 0.9058 0.2445; neighbours 6 F at 1.85–2.01 Å
F ×2 at 0.0716 0.7839 0.8403; neighbours 1 Fe at 1.84 Å, 2 Li at 1.87–2.33 Å
F ×2 at 0.0153 0.7566 0.5103; neighbours 1 Fe at 1.91 Å, 2 Li at 1.93–2.01 Å
F ×2 at 0.0179 0.5538 0.1374; neighbours 2 Fe at 1.95–2.03 Å, 1 Li at 1.99 Å
F ×2 at 0.0892 0.9034 0.1688; neighbours 2 Fe at 1.95–2.01 Å, 1 Li at 2.11 Å
F ×2 at 0.2804 0.1322 0.6816; neighbours 2 Fe at 1.95–2.06 Å, 1 Li at 2.04 Å
F ×2 at 0.2900 0.4997 0.7114; neighbours 1 Fe at 1.84 Å, 1 Li at 1.86 Å
F ×2 at 0.4523 0.9236 0.8173; neighbours 1 Fe at 1.85 Å, 2 Li at 1.89–2.10 Å
F ×2 at 0.3495 0.0809 0.4091; neighbours 2 Fe at 1.89–1.95 Å
F ×2 at 0.2939 0.4222 0.4126; neighbours 1 Li at 1.84 Å, 1 Fe at 1.84 Å
F ×2 at 0.3883 0.7253 0.3491; neighbours 1 Li at 1.89 Å, 2 Fe at 1.97–2.04 Å
F ×2 at 0.3447 0.7134 0.0545; neighbours 2 Fe at 1.94–2.04 Å, 1 Li at 2.00 Å
F ×2 at 0.2813 0.2839 0.0405; neighbours 1 Fe at 1.81 Å, 1 Li at 1.83 Å
Volume 72.4 Å³ per formula unit, formation energy -16.42 eV per formula unit

---

### Bi3Se4
Space group R-3m (No. 166), 21 atoms in the conventional cell
Cell: a = 4.275 Å, c = 37.361 Å
Bi ×3 at 0.0000 0.0000 0.0000; neighbours 6 Se at 2.98 Å
Bi ×6 at 0.6667 0.3333 0.9031; neighbours 6 Se at 2.86–3.15 Å
Se ×6 at 0.0000 0.0000 0.8645; neighbours 3 Bi at 2.86 Å
Se ×6 at 0.0000 0.0000 0.7112; neighbours 6 Bi at 2.98–3.15 Å
Volume 197.1 Å³ per formula unit, formation energy -1.85 eV per formula unit

---

### TbH3
Space group P6_3/mmc (No. 194), 8 atoms in the conventional cell
Cell: a = 3.659 Å, c = 6.563 Å
Tb ×2 at 0.3333 0.6667 0.2500; neighbours 11 H at 2.11–2.35 Å
H ×2 at 0.0000 0.0000 0.2500; neighbours 3 Tb at 2.11 Å
H ×4 at 0.3333 0.6667 0.5935; neighbours 4 Tb at 2.25–2.35 Å
Volume 38.0 Å³ per formula unit, formation energy -2.63 eV per formula unit

---

### Li2NiP3O10
Space group P2_1/m (No. 11), 32 atoms in the conventional cell
Cell: a = 4.689 Å, b = 8.208 Å, c = 9.180 Å, β = 99.51 °
Li ×4 at 0.5274 0.9226 0.8289; neighbours 6 O at 1.98–2.39 Å
Ni ×2 at 0.5000 0.0000 0.5000; neighbours 4 O at 1.93–2.00 Å
P ×2 at 0.8259 0.7500 0.3321; neighbours 4 O at 1.50–1.60 Å
P ×2 at 0.9292 0.2500 0.9558; neighbours 4 O at 1.47–1.60 Å
P ×2 at 0.0284 0.2500 0.3555; neighbours 4 O at 1.48–1.66 Å
O ×4 at 0.6538 0.9041 0.3282; neighbours 1 P at 1.50 Å, 1 Ni at 2.00 Å, 1 Li at 2.10 Å
O ×2 at 0.7448 0.2500 0.2565; neighbours 1 P at 1.48 Å, 2 Li at 1.98 Å
O ×4 at 0.7266 0.3930 0.9675; neighbours 1 P at 1.52 Å, 2 Li at 2.10–2.39 Å
O ×2 at 0.7891 0.7500 0.9451; neighbours 1 P at 1.47 Å, 2 Li at 2.05 Å
O ×4 at 0.7895 0.5975 0.6490; neighbours 1 P at 1.52 Å, 1 Ni at 1.93 Å, 1 Li at 2.22 Å
O ×2 at 0.0662 0.7500 0.4776; neighbours 2 P at 1.60–1.66 Å
O ×2 at 0.9768 0.2500 0.7869; neighbours 2 P at 1.54–1.60 Å
Volume 174.2 Å³ per formula unit, formation energy -35.35 eV per formula unit

---

### MgLaRh
Space group Pnma (No. 62), 24 atoms in the conventional cell
Cell: a = 7.572 Å, b = 4.176 Å, c = 16.934 Å
La ×4 at 0.3371 0.7500 0.5615; neighbours 5 Rh at 3.04–3.17 Å, 6 Mg at 3.29–3.57 Å, 6 La at 3.84–4.18 Å
La ×4 at 0.4563 0.7500 0.7821; neighbours 6 Rh at 3.03–4.35 Å, 6 Mg at 3.36–3.42 Å, 6 La at 3.84–4.18 Å
Mg ×4 at 0.5039 0.7500 0.0630; neighbours 4 Rh at 2.77–2.86 Å, 3 Mg at 2.99–3.11 Å, 5 La at 3.29–3.37 Å
Mg ×4 at 0.8663 0.7500 0.1488; neighbours 4 Rh at 2.71–2.95 Å, 1 Mg at 3.11 Å, 7 La at 3.36–3.57 Å
Rh ×4 at 0.7438 0.2500 0.0629; neighbours 5 Mg at 2.71–2.84 Å, 5 La at 3.03–4.35 Å
Rh ×4 at 0.2532 0.2500 0.6868; neighbours 3 Mg at 2.86–2.95 Å, 6 La at 3.04–3.11 Å
Volume 66.9 Å³ per formula unit, formation energy -1.63 eV per formula unit

---

### Pr15Ni7Si10
Space group P2_1/m (No. 11), 64 atoms in the conventional cell
Cell: a = 19.759 Å, b = 4.243 Å, c = 19.794 Å, β = 119.43 °
Pr ×2 at 0.9184 0.2500 0.4969; neighbours 2 Ni at 2.95 Å, 5 Si at 3.07–3.30 Å, 10 Pr at 3.79–4.24 Å
Pr ×2 at 0.8368 0.2500 0.8571; neighbours 1 Ni at 2.60 Å, 3 Si at 2.99–3.04 Å, 12 Pr at 3.47–5.02 Å
Pr ×2 at 0.6436 0.7500 0.9658; neighbours 2 Ni at 2.97 Å, 5 Si at 3.08–3.23 Å, 10 Pr at 3.59–4.24 Å
Pr ×2 at 0.0334 0.7500 0.6820; neighbours 2 Ni at 2.95 Å, 5 Si at 3.06–3.26 Å, 10 Pr at 3.60–4.24 Å
Pr ×2 at 0.4655 0.7500 0.7556; neighbours 6 Ni at 3.14–3.24 Å, 6 Si at 3.16–3.20 Å, 8 Pr at 3.76–4.24 Å
Pr ×2 at 0.1929 0.7500 0.8776; neighbours 2 Ni at 2.94 Å, 5 Si at 3.06–3.16 Å, 10 Pr at 3.60–4.24 Å
Pr ×2 at 0.4177 0.7500 0.9178; neighbours 2 Ni at 2.93 Å, 5 Si at 3.06–3.30 Å, 10 Pr at 3.74–4.24 Å
Pr ×2 at 0.1281 0.2500 0.9902; neighbours 3 Ni at 2.89–3.23 Å, 3 Si at 3.07–3.14 Å, 12 Pr at 3.47–5.02 Å
Pr ×2 at 0.6763 0.2500 0.6411; neighbours 2 Ni at 2.98 Å, 5 Si at 3.06–3.26 Å, 10 Pr at 3.63–4.24 Å
Pr ×2 at 0.7120 0.2500 0.4649; neighbours 6 Ni at 3.15–3.21 Å, 6 Si at 3.15–3.20 Å, 8 Pr at 3.79–4.24 Å
Pr ×2 at 0.9792 0.7500 0.8582; neighbours 3 Ni at 2.94–3.19 Å, 3 Si at 3.05–3.13 Å, 12 Pr at 3.52–4.98 Å
Pr ×2 at 0.1246 0.7500 0.3218; neighbours 2 Ni at 2.96 Å, 5 Si at 3.06–3.25 Å, 10 Pr at 3.63–4.24 Å
Pr ×2 at 0.3231 0.2500 0.1970; neighbours 2 Ni at 2.91 Å, 5 Si at 3.03–3.29 Å, 10 Pr at 3.51–4.24 Å
Pr ×2 at 0.4981 0.7500 0.5811; neighbours 2 Ni at 2.95 Å, 5 Si at 3.05–3.32 Å, 10 Pr at 3.77–4.24 Å
Pr ×2 at 0.7570 0.2500 0.2872; neighbours 6 Ni at 3.14–3.24 Å, 6 Si at 3.15–3.20 Å, 8 Pr at 3.79–4.24 Å
Si ×2 at 0.8943 0.7500 0.3747; neighbours 2 Ni at 2.38–2.39 Å, 7 Pr at 3.06–3.30 Å
Si ×2 at 0.7127 0.7500 0.1516; neighbours 2 Ni at 2.38 Å, 7 Pr at 3.06–3.23 Å
Si ×2 at 0.1520 0.2500 0.4438; neighbours 2 Ni at 2.37–2.39 Å, 7 Pr at 3.06–3.26 Å
Si ×2 at 0.6226 0.7500 0.5138; neighbours 2 Ni at 2.36–2.39 Å, 7 Pr at 3.05–3.32 Å
Si ×2 at 0.2571 0.7500 0.0589; neighbours 1 Ni at 2.43 Å, 8 Pr at 3.04–3.19 Å
Si ×2 at 0.5147 0.2500 0.8928; neighbours 2 Ni at 2.36–2.40 Å, 7 Pr at 3.06–3.30 Å
Si ×2 at 0.6678 0.7500 0.3319; neighbours 3 Ni at 2.34 Å, 6 Pr at 3.15 Å
Si ×2 at 0.1986 0.2500 0.2619; neighbours 1 Ni at 2.39 Å, 8 Pr at 2.99–3.29 Å
Si ×2 at 0.9421 0.7500 0.1907; neighbours 1 Ni at 2.44 Å, 8 Pr at 3.05–3.25 Å
Si ×2 at 0.4430 0.7500 0.2896; neighbours 2 Ni at 2.38 Å, 7 Pr at 3.03–3.26 Å
Ni ×2 at 0.8019 0.7500 0.4198; neighbours 3 Si at 2.35–2.39 Å, 6 Pr at 2.95–3.17 Å
Ni ×2 at 0.8498 0.7500 0.2391; neighbours 3 Si at 2.38–2.44 Å, 6 Pr at 2.94–3.24 Å
Ni ×2 at 0.6051 0.2500 0.8471; neighbours 3 Si at 2.36–2.43 Å, 6 Pr at 2.91–3.24 Å
Ni ×2 at 0.7574 0.7500 0.6020; neighbours 3 Si at 2.36–2.39 Å, 6 Pr at 2.96–3.21 Å
Ni ×2 at 0.6219 0.7500 0.1979; neighbours 3 Si at 2.34–2.40 Å, 6 Pr at 2.93–3.18 Å
Ni ×2 at 0.4211 0.2500 0.6221; neighbours 3 Si at 2.34–2.39 Å, 6 Pr at 2.95–3.16 Å
Ni ×2 at 0.0245 0.7500 0.0234; neighbours 2 Ni at 2.33 Å, 7 Pr at 2.60–3.23 Å
Volume 722.7 Å³ per formula unit, formation energy -22.17 eV per formula unit

---

### LiYbGe
Space group P-62m (No. 189), 9 atoms in the conventional cell
Cell: a = 6.969 Å, c = 4.201 Å
Li ×3 at 0.7661 0.7661 0.5000; neighbours 4 Ge at 2.66–2.74 Å, 2 Li at 2.82 Å, 6 Yb at 3.16–3.33 Å
Yb ×3 at 0.0000 0.5735 0.0000; neighbours 5 Ge at 2.95–2.97 Å, 6 Li at 3.16–3.33 Å, 6 Yb at 3.60–4.20 Å
Ge ×2 at 0.3333 0.6667 0.5000; neighbours 3 Li at 2.74 Å, 6 Yb at 2.95 Å
Ge ×1 at 0.0000 0.0000 0.0000; neighbours 6 Li at 2.66 Å, 3 Yb at 2.97 Å
Volume 58.9 Å³ per formula unit, formation energy -1.70 eV per formula unit

---

### Sr3W3N5
Space group P-1 (No. 2), 22 atoms in the conventional cell
Cell: a = 6.107 Å, b = 7.885 Å, c = 8.258 Å, α = 108.55 °, β = 103.26 °, γ = 103.74 °
Sr ×2 at 0.7493 0.4466 0.5973; neighbours 5 N at 2.51–3.01 Å
Sr ×2 at 0.6543 0.8535 0.8862; neighbours 7 N at 2.54–2.97 Å
Sr ×2 at 0.6781 0.6836 0.2308; neighbours 5 N at 2.54–2.98 Å
W ×2 at 0.9005 0.3102 0.9586; neighbours 4 N at 1.90–2.08 Å, 2 W at 2.74–2.85 Å
W ×2 at 0.7272 0.0250 0.6008; neighbours 4 N at 2.04–2.10 Å, 3 W at 2.75–2.85 Å
W ×2 at 0.0844 0.8752 0.6682; neighbours 4 N at 1.97–2.08 Å, 1 W at 2.75 Å
N ×2 at 0.0027 0.0832 0.8360; neighbours 3 W at 2.03–2.09 Å, 3 Sr at 2.54–2.65 Å
N ×2 at 0.7175 0.7464 0.5641; neighbours 2 W at 2.07–2.10 Å, 4 Sr at 2.51–2.67 Å
N ×2 at 0.7600 0.5190 0.9292; neighbours 2 W at 1.99–2.08 Å, 4 Sr at 2.54–2.97 Å
N ×2 at 0.3978 0.9434 0.6347; neighbours 3 W at 1.97–2.07 Å, 3 Sr at 2.69–2.98 Å
N ×2 at 0.1887 0.7713 0.8651; neighbours 2 W at 1.90–2.08 Å, 3 Sr at 2.71–3.01 Å
Volume 172.8 Å³ per formula unit, formation energy -5.27 eV per formula unit

---

# Crystal structure (±0.03 eV/atom)

Cs3TlBr6
Space group Fm-3m (No. 225), 40 atoms in the conventional cell
Cell: a = 11.944 Å
Cs ×8 at 0.2500 0.2500 0.2500; neighbours 12 Br at 4.23 Å
Cs ×4 at 0.0000 0.0000 0.0000; neighbours 6 Br at 3.28 Å
Tl ×4 at 0.5000 0.0000 0.0000; neighbours 6 Br at 2.69 Å
Br ×24 at 0.2255 0.5000 0.0000; neighbours 1 Tl at 2.69 Å, 5 Cs at 3.28–4.23 Å
Volume 426.0 Å³ per formula unit, formation energy -1.426 eV/atom
Same arrangement of atoms: K3PrBr6, Rb3IrF6, Rb3PrF6, Cs3GdCl6